# Relaxed crystal structures (computed, machine-learned potential, ±3 kJ/mol per atom)

### Pb8Fe3F24
Space group P-1 (No. 2), 35 atoms in the conventional cell
Cell: a = 5.544 Å, b = 9.342 Å, c = 10.352 Å, α = 74.97 °, β = 74.87 °, γ = 89.49 °
Fe ×1 at 0.0000 0.0000 0.0000; neighbours 6 F at 1.96–2.07 Å
Fe ×2 at 0.5463 0.7483 0.9091; neighbours 6 F at 1.91–1.96 Å
Pb ×2 at 0.7315 0.6410 0.5511; neighbours 8 F at 2.36–2.95 Å
Pb ×2 at 0.6447 0.1723 0.7377; neighbours 7 F at 2.35–2.95 Å
Pb ×2 at 0.8237 0.1016 0.3559; neighbours 7 F at 2.39–2.81 Å
Pb ×2 at 0.0906 0.4386 0.8265; neighbours 8 F at 2.29–2.88 Å
F ×2 at 0.9787 0.1250 0.5479; neighbours 4 Pb at 2.42–2.54 Å
F ×2 at 0.4266 0.3905 0.6411; neighbours 4 Pb at 2.43–2.71 Å
F ×2 at 0.9228 0.3831 0.6302; neighbours 4 Pb at 2.35–2.64 Å
F ×2 at 0.7039 0.8632 0.7199; neighbours 1 Fe at 1.95 Å, 2 Pb at 2.53–2.95 Å
F ×2 at 0.1687 0.3697 0.0862; neighbours 1 Fe at 1.92 Å, 2 Pb at 2.49–2.75 Å
F ×2 at 0.8860 0.3583 0.3580; neighbours 3 Pb at 2.29–2.53 Å
F ×2 at 0.7372 0.1256 0.0953; neighbours 2 Fe at 1.96–2.07 Å, 1 Pb at 2.81 Å
F ×2 at 0.2956 0.1081 0.0268; neighbours 2 Fe at 1.95–2.05 Å
F ×2 at 0.6054 0.3764 0.1722; neighbours 1 Fe at 1.91 Å, 2 Pb at 2.43–2.95 Å
F ×2 at 0.6125 0.3428 0.8980; neighbours 1 Fe at 1.92 Å, 2 Pb at 2.56–2.65 Å
F ×2 at 0.9621 0.8637 0.1846; neighbours 1 Fe at 1.96 Å, 2 Pb at 2.50–2.88 Å
F ×2 at 0.4848 0.1328 0.5424; neighbours 4 Pb at 2.39–2.60 Å
Volume 498.9 Å³ per formula unit, formation energy -8194 kJ/mol

---

### Pb5Fe3F19
Space group I4cm (No. 108), 108 atoms in the conventional cell
Cell: a = 14.267 Å, c = 7.699 Å
Fe ×8 at 0.1603 0.3397 0.5500; neighbours 6 F at 1.89–1.95 Å
Fe ×4 at 0.0000 0.0000 0.2620; neighbours 6 F at 1.89–1.95 Å
Pb ×16 at 0.7254 0.4271 0.6034; neighbours 6 F at 2.32–2.77 Å
Pb ×4 at 0.0000 0.5000 0.7015; neighbours 10 F at 2.41–2.82 Å
F ×8 at 0.0730 0.4270 0.4499; neighbours 1 Fe at 1.92 Å, 2 Pb at 2.41–2.43 Å
F ×16 at 0.0588 0.6883 0.2112; neighbours 1 Fe at 1.95 Å, 2 Pb at 2.39–2.82 Å
F ×8 at 0.7522 0.7478 0.6365; neighbours 1 Fe at 1.89 Å, 2 Pb at 2.59 Å
F ×8 at 0.1184 0.3816 0.0930; neighbours 3 Pb at 2.32–2.53 Å
F ×4 at 0.0000 0.0000 0.0082; neighbours 2 Fe at 1.89–1.95 Å
F ×16 at 0.0551 0.8782 0.2488; neighbours 1 Fe at 1.91 Å, 2 Pb at 2.60–2.77 Å
F ×16 at 0.7446 0.3927 0.8985; neighbours 1 Fe at 1.94 Å, 1 Pb at 2.34 Å
Volume 391.8 Å³ per formula unit, formation energy -6407 kJ/mol

---

### Rb2FeF4
Space group I4/mmm (No. 139), 14 atoms in the conventional cell
Cell: a = 4.193 Å, c = 13.472 Å
Rb ×4 at 0.0000 0.0000 0.3556; neighbours 9 F at 2.78–2.97 Å
Fe ×2 at 0.0000 0.0000 0.0000; neighbours 6 F at 2.01–2.10 Å
F ×4 at 0.0000 0.0000 0.1490; neighbours 1 Fe at 2.01 Å, 5 Rb at 2.78–2.97 Å
F ×4 at 0.5000 0.0000 0.5000; neighbours 2 Fe at 2.10 Å, 4 Rb at 2.86 Å
Volume 118.4 Å³ per formula unit, formation energy -1897 kJ/mol

---

### Rb3FeF6
Space group I4/mmm (No. 139), 20 atoms in the conventional cell
Cell: a = 6.372 Å, c = 9.412 Å
Rb ×4 at 0.0000 0.5000 0.2500; neighbours 8 F at 2.68–3.20 Å
Rb ×2 at 0.0000 0.0000 0.5000; neighbours 10 F at 2.70–3.44 Å
Fe ×2 at 0.0000 0.0000 0.0000; neighbours 6 F at 1.90–2.01 Å
F ×8 at 0.2975 0.0000 0.0000; neighbours 1 Fe at 1.90 Å, 4 Rb at 2.68–3.44 Å
F ×4 at 0.0000 0.0000 0.2136; neighbours 1 Fe at 2.01 Å, 5 Rb at 2.70–3.20 Å
Volume 191.0 Å³ per formula unit, formation energy -2727 kJ/mol

---

### RbFeF3
Space group Pm-3m (No. 221), 5 atoms in the conventional cell
Cell: a = 4.143 Å
Rb ×1 at 0.0000 0.0000 0.0000; neighbours 12 F at 2.93 Å
Fe ×1 at 0.5000 0.5000 0.5000; neighbours 6 F at 2.07 Å
F ×3 at 0.0000 0.5000 0.5000; neighbours 2 Fe at 2.07 Å, 4 Rb at 2.93 Å
Volume 71.1 Å³ per formula unit, formation energy -1325 kJ/mol

---

### Rb3FeF6
Space group Fm-3m (No. 225), 40 atoms in the conventional cell
Cell: a = 9.024 Å
Rb ×8 at 0.2500 0.7500 0.7500; neighbours 12 F at 3.21 Å
Rb ×4 at 0.5000 0.0000 0.0000; neighbours 6 F at 2.59 Å
Fe ×4 at 0.0000 0.0000 0.0000; neighbours 6 F at 1.92 Å
F ×24 at 0.7133 0.5000 0.0000; neighbours 1 Fe at 1.92 Å, 5 Rb at 2.59–3.21 Å
Volume 183.7 Å³ per formula unit, formation energy -2787 kJ/mol